Crystal structures (computed, from a machine-learned potential, ±0.03 eV/atom)

### Ba2Co3O7
Space group Amm2 (No. 38), 24 atoms in the conventional cell
Cell: a = 3.479 Å, b = 22.934 Å, c = 4.120 Å
Ba ×4 at 0.0000 0.1123 0.4711
Co ×4 at 0.5000 0.2102 0.9716
Co ×2 at 0.5000 0.5000 0.5637
O ×2 at 0.0000 0.5000 0.7541
O ×4 at 0.5000 0.2076 0.4733
O ×4 at 0.0000 0.1818 0.9738
O ×4 at 0.5000 0.0735 0.9619
Volume 164.4 Å³ per formula unit, formation energy -1.704 eV/atom

---

### Ba2CoO4
Space group Pnma (No. 62), 28 atoms in the conventional cell
Cell: a = 7.603 Å, b = 5.835 Å, c = 10.395 Å
Ba ×4 at 0.3531 0.7500 0.9195
Ba ×4 at 0.5122 0.7500 0.3113
Co ×4 at 0.7749 0.7500 0.9220
O ×8 at 0.1817 0.5005 0.6498
O ×4 at 0.6896 0.7500 0.0845
O ×4 at 0.4912 0.2500 0.4149
Volume 115.3 Å³ per formula unit, formation energy -2.270 eV/atom

---

### BaCoO2
Space group I-42d (No. 122), 16 atoms in the conventional cell
Cell: a = 5.962 Å, c = 6.878 Å
Ba ×4 at 0.0000 0.5000 0.7500
Co ×4 at 0.0000 0.5000 0.2500
O ×8 at 0.7500 0.8351 0.8750
Volume 61.1 Å³ per formula unit, formation energy -2.014 eV/atom

---

### Ba2Co2O5
Space group P1 (No. 1), 18 atoms in the conventional cell
Cell: a = 5.681 Å, b = 5.777 Å, c = 8.837 Å, α = 73.37 °, β = 72.01 °, γ = 89.53 °
Ba ×1 at 0.6324 0.0948 0.7630
Ba ×1 at 0.4049 0.8950 0.2265
Ba ×1 at 0.1304 0.5932 0.7514
Ba ×1 at 0.9171 0.3925 0.2329
Co ×1 at 0.0151 0.9874 0.9986
Co ×1 at 0.5209 0.4934 0.9939
Co ×1 at 0.2465 0.1861 0.5293
Co ×1 at 0.7783 0.8134 0.4667
O ×1 at 0.7488 0.2659 0.9993
O ×1 at 0.7500 0.7179 0.9917
O ×1 at 0.2846 0.2629 0.0090
O ×1 at 0.2937 0.7212 0.9915
O ×1 at 0.1416 0.1098 0.7599
O ×1 at 0.8888 0.8557 0.2419
O ×1 at 0.6384 0.5758 0.6479
O ×1 at 0.2000 0.4848 0.4344
O ×1 at 0.5484 0.0668 0.4676
O ×1 at 0.0323 0.9834 0.4945
Volume 131.6 Å³ per formula unit, formation energy -2.051 eV/atom

---

### BaCo2P2O8
Space group P-3 (No. 147), 13 atoms in the conventional cell
Cell: a = 5.307 Å, c = 8.079 Å
Ba ×1 at 0.0000 0.0000 0.0000
Co ×2 at 0.3333 0.6667 0.6901
P ×2 at 0.3333 0.6667 0.2699
O ×6 at 0.5705 0.9631 0.2012
O ×2 at 0.3333 0.6667 0.4556
Volume 197.0 Å³ per formula unit, formation energy -2.459 eV/atom

---

### BaCo2P2O8
Space group R-3 (No. 148), 39 atoms in the conventional cell
Cell: a = 4.831 Å, c = 23.034 Å
Ba ×3 at 0.0000 0.0000 0.0000
Co ×6 at 0.6667 0.3333 0.1630
P ×6 at 0.3333 0.6667 0.0918
O ×6 at 0.3333 0.6667 0.0264
O ×18 at 0.6312 0.6545 0.2195
Volume 155.2 Å³ per formula unit, formation energy -2.494 eV/atom